## Crystal structures (calculated, ±0.05 eV/atom)

### H13B10I
Space group P2_1/c (No. 14), 96 atoms in the conventional cell
Cell: a = 10.989 Å, b = 6.977 Å, c = 14.173 Å, β = 118.39 °
B ×4; neighbours 1 H at 1.18 Å, 5 B at 1.75–1.78 Å
B ×4; neighbours 5 B at 1.72–1.78 Å, 1 I at 2.18 Å
B ×4; neighbours 1 H at 1.18 Å, 5 B at 1.75–1.78 Å
B ×4; neighbours 1 H at 1.18 Å, 5 B at 1.73–1.78 Å
B ×4; neighbours 2 H at 1.18–1.31 Å, 4 B at 1.75–1.96 Å
B ×4; neighbours 3 H at 1.18–1.33 Å, 3 B at 1.72–1.78 Å
B ×4; neighbours 2 H at 1.18–1.31 Å, 4 B at 1.75–1.96 Å
B ×4; neighbours 2 H at 1.18–1.31 Å, 4 B at 1.75–1.96 Å
B ×4; neighbours 3 H at 1.18–1.34 Å, 3 B at 1.73–1.78 Å
B ×4; neighbours 2 H at 1.18–1.31 Å, 4 B at 1.75–1.96 Å
H ×4; neighbours 1 B at 1.18 Å
H ×4; neighbours 1 B at 1.18 Å
H ×4; neighbours 1 B at 1.18 Å
H ×4; neighbours 1 B at 1.18 Å
H ×4; neighbours 1 B at 1.18 Å
H ×4; neighbours 1 B at 1.18 Å
H ×4; neighbours 1 B at 1.18 Å
H ×4; neighbours 1 B at 1.18 Å
H ×4; neighbours 1 B at 1.18 Å
H ×4; neighbours 2 B at 1.31–1.34 Å
H ×4; neighbours 2 B at 1.31–1.34 Å
H ×4; neighbours 2 B at 1.31–1.33 Å
H ×4; neighbours 2 B at 1.31–1.33 Å
I ×4; neighbours 1 B at 2.18 Å
Volume 239.0 Å³ per formula unit, formation energy -0.074 eV/atom

### H10B11SI
Space group P2_1/c (No. 14), 92 atoms in the conventional cell
Cell: a = 7.154 Å, b = 13.092 Å, c = 13.309 Å, β = 122.35 °
B ×4; neighbours 1 H at 1.18 Å, 4 B at 1.76–1.87 Å, 1 S at 1.99 Å
B ×4; neighbours 1 H at 1.18 Å, 4 B at 1.76–1.88 Å, 1 S at 1.99 Å
B ×4; neighbours 1 H at 1.18 Å, 4 B at 1.76–1.88 Å, 1 S at 1.99 Å
B ×4; neighbours 1 H at 1.18 Å, 4 B at 1.76–1.87 Å, 1 S at 2.00 Å
B ×4; neighbours 1 H at 1.18 Å, 4 B at 1.76–1.87 Å, 1 S at 2.00 Å
B ×4; neighbours 1 H at 1.18 Å, 5 B at 1.76–1.79 Å
B ×4; neighbours 1 H at 1.18 Å, 5 B at 1.76–1.79 Å
B ×4; neighbours 1 H at 1.18 Å, 5 B at 1.76–1.79 Å
B ×4; neighbours 1 H at 1.18 Å, 5 B at 1.76–1.79 Å
B ×4; neighbours 1 H at 1.18 Å, 5 B at 1.76–1.79 Å
B ×4; neighbours 5 B at 1.77 Å, 1 I at 2.17 Å
H ×4; neighbours 1 B at 1.18 Å
H ×4; neighbours 1 B at 1.18 Å
H ×4; neighbours 1 B at 1.18 Å
H ×4; neighbours 1 B at 1.18 Å
H ×4; neighbours 1 B at 1.18 Å
H ×4; neighbours 1 B at 1.18 Å
H ×4; neighbours 1 B at 1.18 Å
H ×4; neighbours 1 B at 1.18 Å
H ×4; neighbours 1 B at 1.18 Å
H ×4; neighbours 1 B at 1.18 Å
S ×4; neighbours 5 B at 1.99 Å
I ×4; neighbours 1 B at 2.17 Å
Volume 263.2 Å³ per formula unit, formation energy -0.139 eV/atom